## Relaxed crystal structures (calculated, ±1.2 kcal/mol per atom)

MnHO2
Space group Pnma (No. 62), 16 atoms in the conventional cell
Cell: a = 10.621 Å, b = 2.871 Å, c = 4.570 Å
Mn ×4 at 0.6409 0.7500 0.9484; neighbours 6 O at 1.89–2.32 Å
H ×4 at 0.8971 0.7500 0.8962; neighbours 1 O at 1.00 Å
O ×4 at 0.8125 0.7500 0.2017; neighbours 3 Mn at 1.89–2.16 Å
O ×4 at 0.9306 0.7500 0.6927; neighbours 1 H at 1.00 Å, 3 Mn at 1.97–2.32 Å
Volume 34.8 Å³ per formula unit, formation energy -158 kcal/mol

MnHO2
Space group Pmn2_1 (No. 31), 8 atoms in the conventional cell
Cell: a = 2.864 Å, b = 4.463 Å, c = 5.246 Å
Mn ×2 at 0.5000 0.2237 0.5117; neighbours 6 O at 1.89–2.36 Å
H ×2 at 0.5000 0.3211 0.0288; neighbours 1 O at 1.00 Å
O ×2 at 0.5000 0.5096 0.1335; neighbours 1 H at 1.00 Å, 3 Mn at 1.97–2.36 Å
O ×2 at 0.5000 0.0068 0.8799; neighbours 3 Mn at 1.89–2.16 Å
Volume 33.5 Å³ per formula unit, formation energy -157 kcal/mol

MnHO2
Space group P2_1/c (No. 14), 16 atoms in the conventional cell
Cell: a = 5.298 Å, b = 5.246 Å, c = 5.307 Å, β = 114.28 °
Mn ×4 at 0.2642 0.5121 0.2538; neighbours 6 O at 1.88–2.33 Å, 1 Mn at 2.78 Å
H ×4 at 0.7836 0.5273 0.2291; neighbours 1 O at 1.00 Å
O ×4 at 0.1244 0.3745 0.8720; neighbours 1 H at 1.00 Å, 3 Mn at 1.98–2.33 Å
O ×4 at 0.3756 0.6282 0.6188; neighbours 3 Mn at 1.88–2.18 Å
Volume 33.6 Å³ per formula unit, formation energy -157 kcal/mol

Mn2HO4
Space group Cc (No. 9), 84 atoms in the conventional cell
Cell: a = 8.993 Å, b = 5.737 Å, c = 14.500 Å, β = 91.21 °
Mn ×4 at 0.1192 0.6225 0.5010; neighbours 6 O at 1.86–2.00 Å
Mn ×4 at 0.1230 0.1283 0.5022; neighbours 6 O at 1.85–1.96 Å
Mn ×4 at 0.8787 0.6300 0.8522; neighbours 6 O at 1.89–2.31 Å, 1 Mn at 2.81 Å
Mn ×4 at 0.8807 0.1202 0.8505; neighbours 6 O at 1.88–2.27 Å, 1 Mn at 2.81 Å
Mn ×4 at 0.8672 0.6252 0.1493; neighbours 6 O at 1.89–2.24 Å
Mn ×4 at 0.3744 0.6244 0.1556; neighbours 6 O at 1.88–1.95 Å
H ×4 at 0.0918 0.6107 0.6881; neighbours 1 O at 0.99 Å
H ×4 at 0.0921 0.1394 0.6891; neighbours 1 O at 0.99 Å
H ×4 at 0.6638 0.3740 0.8109; neighbours 1 O at 0.98 Å
O ×4 at 0.0132 0.6272 0.0489; neighbours 3 Mn at 1.85–1.98 Å
O ×4 at 0.0074 0.1230 0.0563; neighbours 3 Mn at 1.89–1.95 Å
O ×4 at 0.7290 0.6272 0.9567; neighbours 3 Mn at 1.86–2.05 Å
O ×4 at 0.2291 0.6223 0.9533; neighbours 3 Mn at 1.86–2.04 Å
O ×4 at 0.7474 0.3660 0.1150; neighbours 3 Mn at 1.88–1.96 Å
O ×4 at 0.2470 0.3832 0.1153; neighbours 3 Mn at 1.88–2.00 Å
O ×4 at 0.9927 0.3740 0.8966; neighbours 3 Mn at 1.87–1.90 Å
O ×4 at 0.0060 0.8755 0.8910; neighbours 3 Mn at 1.89–1.91 Å
O ×4 at 0.9884 0.3800 0.2094; neighbours 1 H at 0.99 Å, 3 Mn at 1.94–2.31 Å
O ×4 at 0.9886 0.8705 0.2101; neighbours 1 H at 0.99 Å, 3 Mn at 1.94–2.27 Å
O ×4 at 0.7667 0.3757 0.7896; neighbours 1 H at 0.98 Å, 3 Mn at 1.98–2.24 Å
O ×4 at 0.2874 0.3748 0.7777; neighbours 3 Mn at 1.94 Å
Volume 62.3 Å³ per formula unit, formation energy -281 kcal/mol


## Li3MnHP2O8 polymorphs (±2 kcal/mol)

1) P2_1, 149.9 Å³ per formula unit, energy above the lowest 1.5 kcal/mol; a = 4.968 Å, b = 8.316 Å, c = 7.475 Å, β = 103.9 °
   Li: 4 to 5 O at 1.92–2.18 Å
   Mn: 6 O at 2.12–2.24 Å
   P: 4 O at 1.51–1.60 Å
   H: 1 O at 1.02 Å
   O: 1 P at 1.51–1.60 Å, 1 to 2 Li at 1.92–2.18 Å, 0 to 1 Mn at 2.12–2.24 Å, 0 to 1 H at 1.02 Å

2) P1, 142.7 Å³ per formula unit, energy above the lowest 0.0 kcal/mol; a = 5.024 Å, b = 5.026 Å, c = 6.155 Å, α = 89.3 °, β = 89.9 °, γ = 66.7 °
   Li: 4 to 6 O at 1.93–2.35 Å
   Mn: 6 O at 2.12–2.21 Å
   P: 4 O at 1.51–1.60 Å
   H: 1 O at 1.04 Å
   O: 1 P at 1.51–1.60 Å, 1 to 2 Li at 1.93–2.35 Å, 0 to 1 Mn at 2.12–2.21 Å, 0 to 1 H at 1.04 Å


## LiMnHPO5 polymorphs (±6 kJ/mol)

A) P1, 104.9 Å³ per formula unit, energy above the lowest 976.2 kJ/mol
   Li: 4 to 5 O at 1.92–2.18 Å
   Mn: 4 to 8 O at 1.90–2.67 Å
   P: 1 H at 1.41 Å, 2 O at 1.50–1.59 Å
   H: 1 P at 1.41 Å
   O: 0 to 2 O at 1.44–1.47 Å, 0 to 2 Mn at 1.90–2.67 Å, 0 to 1 P at 1.50–1.59 Å, 0 to 2 Li at 1.92–2.18 Å

B) P-1, 85.0 Å³ per formula unit, energy above the lowest 0.0 kJ/mol
   Li: 5 O at 1.96–2.15 Å
   Mn: 6 O at 1.88–2.19 Å
   P: 4 O at 1.52–1.55 Å
   H: 1 O at 0.99 Å
   O: 0 to 1 H at 0.99 Å, 1 to 2 Mn at 1.88–2.19 Å, 0 to 2 Li at 1.96–2.15 Å, 0 to 1 P at 1.52–1.55 Å


## H6N2S polymorphs

A) P2_1/c, 87.9 Å³ per formula unit, energy above the lowest 134.5 kJ/mol
   H: 0 to 1 H at 0.74 Å, 0 to 1 N at 1.02–1.05 Å, 0 to 1 S at 1.34–1.36 Å
   S: 1 to 2 H at 1.34–1.36 Å
   N: 0 to 3 H at 1.02–1.05 Å, 1 N at 1.23–1.44 Å

B) P2_1/c, 92.7 Å³ per formula unit, energy above the lowest 20.9 kJ/mol
   H: 0 to 1 N at 1.02–1.06 Å, 0 to 1 S at 1.32–1.36 Å
   S: 1 to 2 H at 1.32–1.36 Å
   N: 2 to 3 H at 1.02–1.06 Å, 1 N at 1.44 Å

C) P2_1/c, 80.9 Å³ per formula unit, energy above the lowest 0.0 kJ/mol
   H: 0 to 1 N at 1.02–1.05 Å, 0 to 1 S at 1.34 Å
   S: 1 H at 1.34 Å
   N: 2 to 3 H at 1.02–1.05 Å, 1 N at 1.44 Å


## Mixtures of solids and their lowest-energy products at 0 K

NH3 + 5 Cr ⟶ 3 CrH + Cr2N   -4 ± 70 kJ/mol
3 GdBr3 + 3 Dy ⟶ Gd + 3 DyBr2 + Gd2Br3   -89 ± 30 kJ/mol